## Relaxed crystal structures (calculated, from a machine-learned potential, ±0.7 kcal/mol per atom)

### Li2CuF6
Space group P4_2/mnm (No. 136), 18 atoms in the conventional cell
Cell: a = 4.616 Å, c = 8.531 Å
Li ×4 at 0.5000 0.5000 0.3454; neighbours 6 F at 1.90–2.07 Å
Cu ×2 at 0.5000 0.5000 0.0000; neighbours 6 F at 1.77–1.89 Å
F ×8 at 0.6835 0.3165 0.1529; neighbours 1 Cu at 1.77 Å, 2 Li at 2.03–2.07 Å
F ×4 at 0.7104 0.2896 0.5000; neighbours 1 Cu at 1.89 Å, 2 Li at 1.90 Å
Volume 90.9 Å³ per formula unit, formation energy -407 kcal/mol
Same arrangement of atoms: Li2FeF6, Mn2TeO6, Li2TiF6

---

### LiCuF3
Space group P-1 (No. 2), 20 atoms in the conventional cell
Cell: a = 5.069 Å, b = 5.195 Å, c = 7.723 Å, α = 89.08 °, β = 86.79 °, γ = 86.11 °
Li ×2 at 0.9960 0.0423 0.7290; neighbours 5 F at 1.94–2.37 Å
Li ×2 at 0.4867 0.5292 0.7715; neighbours 4 F at 1.89–1.99 Å
Cu ×1 at 0.0000 0.5000 0.5000; neighbours 6 F at 1.89–2.36 Å
Cu ×1 at 0.0000 0.5000 0.0000; neighbours 6 F at 1.89–2.16 Å
Cu ×1 at 0.5000 0.0000 0.5000; neighbours 6 F at 1.90–2.28 Å
Cu ×1 at 0.5000 0.0000 0.0000; neighbours 4 F at 1.86–1.94 Å
F ×2 at 0.8251 0.8229 0.9052; neighbours 2 Cu at 1.94–1.99 Å, 1 Li at 1.96 Å
F ×2 at 0.8367 0.8327 0.5516; neighbours 2 Cu at 1.90–1.92 Å, 1 Li at 2.00 Å
F ×2 at 0.8546 0.6042 0.2211; neighbours 2 Cu at 1.89–2.36 Å, 2 Li at 1.90–2.08 Å
F ×2 at 0.6979 0.3466 0.5982; neighbours 2 Cu at 1.89–2.28 Å, 2 Li at 1.89–2.37 Å
F ×2 at 0.6501 0.3087 0.9428; neighbours 2 Cu at 1.86–2.16 Å, 1 Li at 1.92 Å
F ×2 at 0.6433 0.1095 0.2799; neighbours 1 Cu at 1.90 Å, 2 Li at 1.94–1.99 Å
Volume 50.6 Å³ per formula unit, formation energy -273 kcal/mol

---

### LiCuF3
Space group P2_1/c (No. 14), 20 atoms in the conventional cell
Cell: a = 3.193 Å, b = 9.645 Å, c = 7.502 Å, β = 105.50 °
Li ×4 at 0.9992 0.8078 0.5138; neighbours 4 F at 1.85–1.98 Å
Cu ×4 at 0.3173 0.4963 0.6900; neighbours 5 F at 1.87–2.14 Å
F ×4 at 0.1691 0.0961 0.7067; neighbours 1 Li at 1.85 Å, 2 Cu at 1.88–2.14 Å
F ×4 at 0.5650 0.6396 0.1265; neighbours 2 Li at 1.85–1.88 Å, 1 Cu at 1.87 Å
F ×4 at 0.8463 0.1148 0.0298; neighbours 2 Cu at 1.96 Å, 1 Li at 1.98 Å
Volume 55.7 Å³ per formula unit, formation energy -273 kcal/mol

---

### Li2Cu3F8
Space group P1 (No. 1), 13 atoms in the conventional cell
Cell: a = 5.006 Å, b = 5.518 Å, c = 5.794 Å, α = 76.29 °, β = 81.92 °, γ = 71.73 °
Li ×1 at 0.4869 0.7811 0.4389; neighbours 5 F at 1.89–2.05 Å
Li ×1 at 0.7895 0.1980 0.4641; neighbours 4 F at 1.77–1.88 Å
Cu ×1 at 0.2373 0.4010 0.1688; neighbours 5 F at 1.87–2.10 Å
Cu ×1 at 0.9352 0.9992 0.0294; neighbours 4 F at 1.84–1.97 Å
Cu ×1 at 0.9580 0.5806 0.7267; neighbours 5 F at 1.85–2.19 Å
F ×1 at 0.1799 0.1092 0.3862; neighbours 1 Cu at 1.87 Å, 2 Li at 1.88–1.96 Å
F ×1 at 0.2300 0.5954 0.3960; neighbours 2 Cu at 1.88–2.19 Å, 1 Li at 1.95 Å
F ×1 at 0.6801 0.2670 0.1584; neighbours 1 Li at 1.85 Å, 2 Cu at 1.86–2.10 Å
F ×1 at 0.7292 0.7689 0.1568; neighbours 1 Cu at 1.84 Å, 1 Li at 1.89 Å
F ×1 at 0.1619 0.2444 0.9161; neighbours 3 Cu at 1.96–2.00 Å
F ×1 at 0.1880 0.7109 0.8964; neighbours 3 Cu at 1.94–2.01 Å
F ×1 at 0.7097 0.4369 0.6395; neighbours 2 Li at 1.77–2.05 Å, 1 Cu at 1.85 Å
F ×1 at 0.7143 0.9075 0.6226; neighbours 2 Li at 1.77–2.03 Å, 1 Cu at 1.85 Å
Volume 147.3 Å³ per formula unit, formation energy -655 kcal/mol

---

### LiCu2F4
Space group P2_1 (No. 4), 14 atoms in the conventional cell
Cell: a = 3.153 Å, b = 9.976 Å, c = 4.965 Å, β = 91.04 °
Li ×2 at 0.2402 0.2751 0.7907; neighbours 5 F at 1.89–2.13 Å
Cu ×2 at 0.5853 0.1108 0.3036; neighbours 3 F at 1.97–2.10 Å
Cu ×2 at 0.7763 0.4247 0.2187; neighbours 6 F at 1.89–2.30 Å
F ×2 at 0.7827 0.6001 0.3797; neighbours 2 Cu at 1.92–1.97 Å, 1 Li at 1.94 Å
F ×2 at 0.6316 0.8617 0.5364; neighbours 1 Li at 1.89 Å, 2 Cu at 1.89–2.30 Å
F ×2 at 0.7411 0.2569 0.0177; neighbours 2 Li at 1.93–1.96 Å, 2 Cu at 1.95–2.10 Å
F ×2 at 0.1856 0.4706 0.9600; neighbours 3 Cu at 1.89–2.29 Å, 1 Li at 2.13 Å
Volume 78.1 Å³ per formula unit, formation energy -326 kcal/mol

---

### LiCu2F5
Space group Pnma (No. 62), 32 atoms in the conventional cell
Cell: a = 12.983 Å, b = 9.790 Å, c = 3.097 Å
Li ×4 at 0.2610 0.7500 0.8717; neighbours 5 F at 1.99–2.21 Å
Cu ×8 at 0.4198 0.5857 0.2998; neighbours 5 F at 1.82–2.26 Å
F ×4 at 0.4302 0.7500 0.9382; neighbours 2 Cu at 1.96 Å, 1 Li at 2.21 Å
F ×8 at 0.4339 0.0563 0.7297; neighbours 3 Cu at 1.92–2.26 Å
F ×8 at 0.2833 0.6221 0.3790; neighbours 1 Cu at 1.82 Å, 2 Li at 1.99–2.03 Å
Volume 98.4 Å³ per formula unit, formation energy -380 kcal/mol

---

## Relaxed crystal structure (±0.03 eV/atom)

Li2Cu2F5
Space group P1 (No. 1), 18 atoms in the conventional cell
Cell: a = 5.267 Å, b = 5.777 Å, c = 7.534 Å, α = 86.69 °, β = 75.76 °, γ = 87.39 °
Li ×1 at 0.2682 0.7697 0.9933; neighbours 4 F at 1.80–1.91 Å
Li ×1 at 0.2221 0.6351 0.5558; neighbours 4 F at 1.78–1.89 Å
Li ×1 at 0.7497 0.3625 0.4556; neighbours 4 F at 1.81–1.99 Å
Li ×1 at 0.7088 0.2286 0.9979; neighbours 4 F at 1.82–1.98 Å
Cu ×1 at 0.7776 0.7394 0.8975; neighbours 4 F at 1.99–2.27 Å
Cu ×1 at 0.8444 0.9002 0.3637; neighbours 5 F at 1.87–2.23 Å
Cu ×1 at 0.2318 0.0934 0.6424; neighbours 5 F at 1.88–2.22 Å
Cu ×1 at 0.1845 0.3075 0.0920; neighbours 3 F at 1.94–2.24 Å
F ×1 at 0.4899 0.0004 0.9817; neighbours 2 Li at 1.80–1.82 Å, 1 Cu at 2.10 Å
F ×1 at 0.8566 0.0875 0.5580; neighbours 1 Li at 1.85 Å, 2 Cu at 1.89–2.22 Å
F ×1 at 0.1523 0.7941 0.7761; neighbours 2 Li at 1.88 Å, 2 Cu at 1.96–1.99 Å
F ×1 at 0.4881 0.4989 0.0009; neighbours 2 Li at 1.90 Å, 2 Cu at 1.94–2.08 Å
F ×1 at 0.9450 0.7399 0.1477; neighbours 1 Li at 1.82 Å, 2 Cu at 1.87–2.27 Å
F ×1 at 0.9007 0.6237 0.4999; neighbours 2 Li at 1.82–1.85 Å, 1 Cu at 1.90 Å
F ×1 at 0.3953 0.3634 0.5224; neighbours 2 Li at 1.78–1.81 Å, 1 Cu at 1.89 Å
F ×1 at 0.0365 0.2571 0.8430; neighbours 1 Li at 1.84 Å, 2 Cu at 1.88–2.24 Å
F ×1 at 0.8406 0.1973 0.2224; neighbours 2 Cu at 1.95–1.97 Å, 2 Li at 1.98 Å
F ×1 at 0.4078 0.9014 0.4497; neighbours 1 Li at 1.89 Å, 2 Cu at 1.90–2.23 Å
Volume 110.9 Å³ per formula unit, formation energy -2.232 eV/atom